# Lowest-energy products of mixtures of solids, 0 K (calculated)

MoO2 + Cd: no products of lower energy found
Sm2S3 + 3 Ca ⟶ 2 Sm + 3 CaS   -65 ± 6 kcal/mol
5 Cs2Te + 5 Bi2Te3 ⟶ 2 Bi + 8 CsTe + 2 CsBi4Te6   -58 ± 40 kcal/mol
3 PbCl2 + 2 Lu ⟶ 3 Pb + 2 LuCl3   -198 ± 5 kcal/mol
Ho2S3 + Os: no products of lower energy found
4 SnCl2 + 3 Nb ⟶ 4 Sn + Nb3Cl8   -66 ± 7 kcal/mol

# Reaction energies between solids at 0 K

MoO3 + Pr2O3 -> Pr2MoO6   -169 ± 14 kJ/mol
UO3 + 2 K2O -> K4UO5   -475 ± 16 kJ/mol
ZnSe + Sc2Se3 -> ZnSc2Se4   6 ± 20 kJ/mol
V2O5 + 2 NiO -> Ni2V2O7   -81 ± 18 kJ/mol
KF + GaF3 -> KGaF4   -67 ± 4 kJ/mol
TlCl + 2 BiCl3 -> TlBi2Cl7   -25 ± 7 kJ/mol
RbF + HfF4 -> RbHfF5   -84 ± 5 kJ/mol
4 BaF2 + 3 ErF3 -> Ba4Er3F17   -109 ± 17 kJ/mol
PtF4 + NiF2 -> NiPtF6   -65 ± 6 kJ/mol
MnF2 + 2 CsF -> Cs2MnF4   -71 ± 5 kJ/mol

# Polymorphs of MoO2 (±0.5 kcal/mol)

A) C2/m, 35.6 Å³ per formula unit, relative energy 31.0 kcal/mol; a = 5.619 Å, b = 3.030 Å, c = 4.632 Å, β = 115.4 °
   Mo: 6 O at 2.02–2.08 Å
   O: 3 Mo at 2.02–2.08 Å

B) Cm, 34.8 Å³ per formula unit, relative energy 18.4 kcal/mol; a = 9.852 Å, b = 5.784 Å, c = 5.781 Å, β = 122.4 °
   O: 3 Mo at 1.86–2.16 Å
   Mo: 6 O at 1.86–2.16 Å, 1 to 3 Mo at 2.51–2.59 Å

C) Pnma, 38.4 Å³ per formula unit, relative energy 22.2 kcal/mol; a = 8.930 Å, b = 3.206 Å, c = 10.744 Å
   Mo: 6 O at 1.96–2.08 Å
   O: 3 Mo at 1.96–2.08 Å

D) P1, 33.4 Å³ per formula unit, relative energy 7.8 kcal/mol; a = 5.609 Å, b = 5.636 Å, c = 19.486 Å, α = 89.0 °, β = 89.9 °, γ = 60.3 °
   Mo: 6 O at 1.88–2.13 Å, 1 to 3 Mo at 2.51–2.72 Å
   O: 2 to 4 Mo at 1.88–2.13 Å

E) P2_1/c, 32.5 Å³ per formula unit, relative energy 0.0 kcal/mol; a = 5.522 Å, b = 4.846 Å, c = 5.615 Å, β = 120.0 °
   Mo: 6 O at 1.96–2.07 Å, 1 Mo at 2.48 Å
   O: 3 Mo at 1.96–2.07 Å

F) I4/m, 41.9 Å³ per formula unit, relative energy 22.7 kcal/mol; a = 10.316 Å, c = 3.147 Å
   Mo: 6 O at 1.96–2.05 Å
   O: 3 Mo at 1.96–2.05 Å

# JMo5O8, J = La, Ce, Pr and Nd, space group P2_1/c (No. 14) (±0.03 eV per atom)

LaMo5O8: a 7.576 Å; b 9.024 Å; c 9.878 Å; β 109.2 °; J–O distance 2.44 Å; energy of formation -31.02 eV per formula unit. CeMo5O8: a 7.569 Å; b 8.992 Å; c 9.877 Å; β 109.4 °; J–O distance 2.41 Å; energy of formation -30.92 eV per formula unit. PrMo5O8: a 7.566 Å; b 8.979 Å; c 9.874 Å; β 109.5 °; J–O distance 2.40 Å; energy of formation -30.70 eV per formula unit. NdMo5O8: a 7.563 Å; b 8.968 Å; c 9.874 Å; β 109.6 °; J–O distance 2.38 Å; energy of formation -30.64 eV per formula unit.

# Reaction energies between solids at 0 K

2 MoO3 + 3 ZnO -> Zn3Mo2O9   -22 ± 20 kJ/mol
SnS2 + Pr2S3 -> Pr2SnS5   -24 ± 18 kJ/mol
4 TlI + HgI2 -> Tl4HgI6   -17 ± 8 kJ/mol
TaF5 + BaF2 -> BaTaF7   -124 ± 6 kJ/mol

# Bond lengths by coordination number

bond: Mo(III)–O, Mo(III)–O
neighbours: 5, 6
average length, median (Å): 2.06, 2.10
average length, middle 80% (Å): 2.04–2.07, 2.09–2.12
crystals: 4, 46
example: KMgMoO3, CaMo3P3O13

# Lowest-energy products of mixtures of solids, 0 K

MoO2 + 2 Be -> Mo + 2 BeO
Formation energies (eV): MoO2 -6.09; Be 0.00; Mo 0.00; BeO -6.33.
ΔE = 1×(0.00) + 2×(-6.33) − 1×(-6.09) − 2×(0.00) = -6.57 ± 0.1 eV

3 Sb2O5 + 10 La -> 6 Sb + 5 La2O3
Formation energies (eV): Sb2O5 -10.55; La 0.00; Sb 0.00; La2O3 -18.57.
ΔE = 6×(0.00) + 5×(-18.57) − 3×(-10.55) − 10×(0.00) = -61.20 ± 0.6 eV

GeO2 + 2 Cs2O -> Cs4GeO4
Formation energies (eV): GeO2 -6.01; Cs2O -3.52; Cs4GeO4 -16.89.
ΔE = 1×(-16.89) − 1×(-6.01) − 2×(-3.52) = -3.84 ± 0.15 eV

MoO3 + ReO2: no products of lower energy found
CdTe + Y2Te3: no products of lower energy found